# Crystal structures of MoGe2 (computed, machine-learned potential, ±7 meV/atom)

a) Pnma, 46.7 Å³ per formula unit, energy above the lowest 0 meV/atom
   Ge: 5 Mo at 2.64–2.86 Å, 2 Ge at 2.70 Å
   Ge: 4 Ge at 2.53–2.70 Å, 4 Mo at 2.57–2.68 Å
   Mo: 9 Ge at 2.57–2.86 Å, 4 Mo at 3.44 Å
b) I4/mmm, 44.7 Å³ per formula unit, energy above the lowest 19 meV/atom
   Ge: 5 Ge at 2.65–2.75 Å, 5 Mo at 2.69–2.77 Å
   Mo: 10 Ge at 2.69–2.77 Å, 4 Mo at 3.30 Å

# Relaxed crystal structure (±1.2 kcal/mol per atom)

### MoNiGe
Space group Amm2 (No. 38), 24 atoms in the conventional cell
Cell: a = 7.739 Å, b = 5.012 Å, c = 8.180 Å
Ni ×2; neighbours 6 Ge at 2.36–2.40 Å, 6 Mo at 2.91–2.96 Å
Ni ×4; neighbours 2 Ge at 2.29 Å, 4 Ni at 2.30–2.68 Å, 6 Mo at 2.72–2.81 Å
Ni ×2; neighbours 2 Ge at 2.29 Å, 4 Ni at 2.30–2.50 Å, 6 Mo at 2.80–2.87 Å
Ge ×4; neighbours 4 Ni at 2.29–2.36 Å, 2 Ge at 2.68 Å, 6 Mo at 2.68–2.99 Å
Ge ×4; neighbours 2 Ni at 2.39 Å, 4 Ge at 2.42–2.68 Å, 6 Mo at 2.75–2.88 Å
Mo ×4; neighbours 5 Ni at 2.72–2.91 Å, 7 Ge at 2.75–2.99 Å, 4 Mo at 2.79–3.08 Å
Mo ×4; neighbours 5 Ge at 2.68–2.91 Å, 7 Ni at 2.75–2.96 Å, 4 Mo at 2.79–3.08 Å
Volume 39.7 Å³ per formula unit, formation energy -5 kcal/mol

# Crystal structures of MoNiGe (±0.5 kcal/mol)

1) Amm2, 39.6 Å³ per formula unit, energy above the lowest 3.3 kcal/mol
   Ni: 4 Ge at 2.32–2.38 Å, 2 Ni at 2.44 Å, 6 Mo at 2.89–2.92 Å
   Ni: 2 Ge at 2.39–2.54 Å, 4 Ni at 2.42–2.58 Å, 6 Mo at 2.71–2.84 Å
   Ge: 6 Ni at 2.38–2.54 Å, 6 Mo at 2.76–2.85 Å
   Ge: 2 Ni at 2.33 Å, 4 Ge at 2.41–2.55 Å, 6 Mo at 2.74–2.84 Å
   Ge: 2 Ni at 2.32 Å, 4 Ge at 2.41–2.53 Å, 6 Mo at 2.74–2.86 Å
   Mo: 4 Mo at 2.73–3.06 Å, 5 Ge at 2.74–2.85 Å, 7 Ni at 2.80–2.92 Å
   Mo: 5 Ni at 2.71–2.89 Å, 7 Ge at 2.76–2.86 Å, 4 Mo at 2.76–3.06 Å

2) Amm2, 39.7 Å³ per formula unit, energy above the lowest 0.0 kcal/mol
   Ni: 6 Ge at 2.36–2.40 Å, 6 Mo at 2.91–2.96 Å
   Ni: 2 Ge at 2.29 Å, 4 Ni at 2.30–2.68 Å, 6 Mo at 2.72–2.81 Å
   Ni: 2 Ge at 2.29 Å, 4 Ni at 2.30–2.50 Å, 6 Mo at 2.80–2.87 Å
   Ge: 4 Ni at 2.29–2.36 Å, 2 Ge at 2.68 Å, 6 Mo at 2.68–2.99 Å
   Ge: 2 Ni at 2.39 Å, 4 Ge at 2.42–2.68 Å, 6 Mo at 2.75–2.88 Å
   Mo: 5 Ni at 2.72–2.91 Å, 7 Ge at 2.75–2.99 Å, 4 Mo at 2.79–3.08 Å
   Mo: 5 Ge at 2.68–2.91 Å, 7 Ni at 2.75–2.96 Å, 4 Mo at 2.79–3.08 Å

# Relaxed crystal structures (±0.05 eV per atom)

Mo5Ge3
Space group P6_3/mcm (No. 193), 16 atoms in the conventional cell
Cell: a = 7.397 Å, c = 5.115 Å
Ge ×6; neighbours 9 Mo at 2.54–2.82 Å
Mo ×4; neighbours 8 Mo at 2.56–3.18 Å, 6 Ge at 2.61 Å
Mo ×6; neighbours 5 Ge at 2.54–2.82 Å, 10 Mo at 2.98–3.18 Å
Volume 121.2 Å³ per formula unit, formation energy -0.51 eV per formula unit
Same arrangement of atoms: Th5Sn3, Lu5Pb3, Sc5Sn3, Hf5Ge3

---

Na3Mo3GeO19
Space group P-1 (No. 2), 52 atoms in the conventional cell
Cell: a = 9.243 Å, b = 9.244 Å, c = 9.961 Å, α = 83.66 °, β = 72.16 °, γ = 77.24 °
Na ×2; neighbours 5 O at 2.21–2.64 Å
Na ×2; neighbours 6 O at 2.30–2.88 Å
Na ×2; neighbours 8 O at 2.29–2.90 Å
Ge ×2; neighbours 4 O at 1.73–1.88 Å
Mo ×2; neighbours 6 O at 1.71–2.28 Å
Mo ×2; neighbours 6 O at 1.72–2.25 Å
Mo ×2; neighbours 6 O at 1.71–2.27 Å
O ×2; neighbours 1 Mo at 1.71 Å, 1 Na at 2.29 Å
O ×2; neighbours 2 Mo at 1.89 Å
O ×2; neighbours 1 Mo at 1.73 Å, 2 Na at 2.42–2.64 Å
O ×2; neighbours 2 Mo at 1.91–1.93 Å, 1 Na at 2.21 Å
O ×2; neighbours 1 Ge at 1.73 Å, 2 Mo at 2.27 Å
O ×2; neighbours 1 Mo at 1.73 Å, 2 Na at 2.33–2.46 Å
O ×2; neighbours 1 Mo at 1.72 Å, 2 Na at 2.32–2.75 Å
O ×2; neighbours 2 Mo at 1.90–1.95 Å, 1 Na at 2.39 Å
O ×2; neighbours 1 Ge at 1.74 Å, 2 Mo at 2.21–2.25 Å
O ×2; neighbours 1 Mo at 1.71 Å, 1 Na at 2.24 Å
O ×2; neighbours 1 Mo at 1.73 Å, 2 Na at 2.30–2.47 Å
O ×2; neighbours 1 Ge at 1.74 Å, 2 Mo at 2.24 Å
O ×2; neighbours 1 O at 1.33 Å, 1 Ge at 1.88 Å, 1 Na at 2.39 Å
O ×2; neighbours 1 O at 1.20 Å, 1 Na at 2.90 Å
O ×2; neighbours 1 O at 1.20 Å, 1 Na at 2.88 Å
O ×2; neighbours 1 O at 1.21 Å
O ×2; neighbours 1 O at 1.20 Å, 1 Na at 2.88 Å
O ×2; neighbours 1 O at 1.20 Å, 1 Na at 2.55 Å
O ×2; neighbours 1 O at 1.33 Å, 2 Na at 2.54–2.77 Å
Volume 394.6 Å³ per formula unit, formation energy -38.84 eV per formula unit

---

Nb3Mo3SnGe
Space group R3 (No. 146), 24 atoms in the conventional cell
Cell: a = 7.202 Å, c = 8.830 Å
Nb ×9; neighbours 6 Mo at 2.51–3.13 Å, 2 Ge at 2.83 Å, 2 Sn at 2.85–2.87 Å, 4 Nb at 3.12 Å
Sn ×3; neighbours 6 Mo at 2.85 Å, 6 Nb at 2.85–2.87 Å
Ge ×3; neighbours 6 Nb at 2.83 Å, 6 Mo at 2.84 Å
Mo ×9; neighbours 6 Nb at 2.51–3.13 Å, 2 Ge at 2.84 Å, 2 Sn at 2.85 Å, 4 Mo at 3.11 Å
Volume 132.2 Å³ per formula unit, formation energy -2.11 eV per formula unit
Same arrangement of atoms: Nb3Mo3AlSn, Nb3Mo3SiSn, Nb3V3AlSn

# Crystal structures of Na2MoH4O6 (±2 kcal/mol)

1) Pbca, 151.1 Å³ per formula unit, energy above the lowest 0.0 kcal/mol; a = 8.422 Å, b = 10.477 Å, c = 13.699 Å
   Na: 5 to 6 O at 2.29–2.45 Å
   Mo: 4 O at 1.75–1.78 Å
   H: 1 O at 0.98 Å
   O: 0 to 1 Mo at 1.75–1.78 Å, 1 to 3 Na at 2.29–2.45 Å, 0 to 2 H at 0.98 Å
2) Pc, 148.5 Å³ per formula unit, energy above the lowest 24.2 kcal/mol; a = 7.460 Å, b = 11.056 Å, c = 14.510 Å, β = 96.9 °
   Na: 5 to 6 O at 2.28–2.61 Å
   Mo: 5 O at 1.74–2.09 Å
   H: 1 O at 0.96–0.99 Å
   O: 0 to 1 Mo at 1.74–2.09 Å, 1 to 3 Na at 2.28–2.61 Å, 0 to 2 H at 0.96–0.99 Å

# Crystal structures of MgMo2HO6 (±6 kJ/mol)

1) P1, 106.2 Å³ per formula unit, relative energy 0.0 kJ/mol; a = 3.829 Å, b = 4.033 Å, c = 7.127 Å, α = 87.8 °, β = 75.1 °, γ = 89.6 °
   Mg: 6 O at 2.01–2.55 Å
   Mo: 6 O at 1.75–2.11 Å, 1 Mo at 2.55 Å
   H: 1 O at 0.97 Å
   O: 1 to 3 Mo at 1.75–2.11 Å, 0 to 2 Mg at 2.01–2.55 Å, 0 to 1 H at 0.97 Å

2) Pm, 104.9 Å³ per formula unit, relative energy 17.6 kJ/mol; a = 3.780 Å, b = 3.989 Å, c = 7.149 Å, β = 103.3 °
   Mg: 6 O at 1.95–2.50 Å
   Mo: 6 O at 1.89–2.20 Å, 2 Mo at 2.84 Å
   H: 1 O at 0.97 Å
   O: 1 to 3 Mo at 1.89–2.20 Å, 0 to 2 Mg at 1.95–2.50 Å, 0 to 1 H at 0.97 Å

3) P1, 106.4 Å³ per formula unit, relative energy 3.5 kJ/mol; a = 3.824 Å, b = 4.031 Å, c = 7.175 Å, α = 84.4 °, β = 75.2 °, γ = 89.7 °
   Mg: 5 O at 2.00–2.20 Å
   Mo: 6 O at 1.75–2.11 Å, 1 Mo at 2.55 Å
   H: 1 O at 0.98 Å
   O: 1 to 3 Mo at 1.75–2.11 Å, 0 to 2 Mg at 2.00–2.20 Å, 0 to 1 H at 0.98 Å